E4Co3 (P-3), E = Gd, Tb, Dy, Er and Lu (calculated, from a machine-learned potential, ±0.05 eV per atom)

| compound | a (Å) | c (Å) | volume per formula unit (Å³) | E–Co distance (Å) | energy of formation (eV per formula unit) |
| --- | --- | --- | --- | --- | --- |
| Gd4Co3 | 11.359 | 4.100 | 152.7 | 2.83 | -0.74 |
| Tb4Co3 | 11.253 | 4.070 | 148.8 | 2.79 | -0.92 |
| Dy4Co3 | 11.167 | 4.060 | 146.2 | 2.77 | -1.07 |
| Er4Co3 | 11.070 | 4.048 | 143.2 | 2.76 | -1.22 |
| Lu4Co3 | 11.002 | 4.003 | 139.9 | 2.74 | -1.39 |


A4Co3Ga16 (P4/mmm), A = Tb, Dy, Ho and Er (±0.05 eV/atom)

- Tb4Co3Ga16: a 5.982 Å, c 10.986 Å, formation energy from the elements -0.593 eV/atom
- Dy4Co3Ga16: a 5.972 Å, c 10.961 Å, formation energy from the elements -0.593 eV/atom
- Ho4Co3Ga16: a 5.962 Å, c 10.937 Å, formation energy from the elements -0.592 eV/atom
- Er4Co3Ga16: a 5.950 Å, c 10.913 Å, formation energy from the elements -0.584 eV/atom